Crystal structures (computed, ±0.7 kcal/mol per atom)

### LiNi9S10
Space group P2_1/c (No. 14), 40 atoms in the conventional cell
Cell: a = 8.679 Å, b = 5.926 Å, c = 11.569 Å, β = 114.18 °
Li ×2; neighbours 6 S at 2.46–2.49 Å
Ni ×4; neighbours 6 S at 2.35–2.44 Å
Ni ×2; neighbours 6 S at 2.31–2.43 Å
Ni ×4; neighbours 6 S at 2.32–2.43 Å
Ni ×4; neighbours 6 S at 2.33–2.41 Å
Ni ×4; neighbours 6 S at 2.32–2.43 Å
S ×4; neighbours 5 Ni at 2.31–2.44 Å, 1 Li at 2.46 Å
S ×4; neighbours 6 Ni at 2.36–2.43 Å
S ×4; neighbours 6 Ni at 2.32–2.43 Å
S ×4; neighbours 5 Ni at 2.36 Å, 1 Li at 2.49 Å
S ×4; neighbours 5 Ni at 2.32–2.43 Å, 1 Li at 2.47 Å
Volume 271.4 Å³ per formula unit, formation energy -236 kcal/mol

### LiNi9S10
Space group P-1 (No. 2), 20 atoms in the conventional cell
Cell: a = 5.914 Å, b = 6.359 Å, c = 7.994 Å, α = 102.87 °, β = 111.62 °, γ = 90.05 °
Li ×1; neighbours 6 S at 2.42–2.47 Å
Ni ×2; neighbours 6 S at 2.35–2.42 Å
Ni ×2; neighbours 6 S at 2.34–2.42 Å
Ni ×2; neighbours 6 S at 2.35–2.41 Å
Ni ×1; neighbours 6 S at 2.32–2.42 Å
Ni ×2; neighbours 6 S at 2.33–2.42 Å
S ×2; neighbours 6 Ni at 2.34–2.42 Å
S ×2; neighbours 5 Ni at 2.33–2.39 Å, 1 Li at 2.47 Å
S ×2; neighbours 5 Ni at 2.32–2.40 Å, 1 Li at 2.47 Å
S ×2; neighbours 5 Ni at 2.34–2.40 Å, 1 Li at 2.42 Å
S ×2; neighbours 6 Ni at 2.37–2.42 Å
Volume 271.3 Å³ per formula unit, formation energy -235 kcal/mol